Crystal structure (calculated, machine-learned potential, ±1.2 kcal/mol per atom)

### Cd3As2
Space group I4_1/acd (No. 142), 160 atoms in the conventional cell, origin choice 2
Cell: a = 12.585 Å, c = 25.477 Å
Cd ×32 at 0.6614 0.8797 0.6828; neighbours 4 As at 2.62–2.99 Å, 5 Cd at 3.00–3.51 Å
Cd ×32 at 0.6208 0.1395 0.6815; neighbours 4 As at 2.51–2.80 Å, 3 Cd at 3.31–3.51 Å
Cd ×32 at 0.3896 0.8838 0.7005; neighbours 4 As at 2.63–2.91 Å, 3 Cd at 3.41–3.45 Å
As ×8 at 0.0000 0.2500 0.8750; neighbours 4 Cd at 2.51 Å
As ×8 at 0.5000 0.7500 0.6250; neighbours 8 Cd at 2.91–2.99 Å
As ×16 at 0.2500 0.7500 0.7500; neighbours 6 Cd at 2.62–2.76 Å
As ×16 at 0.2500 0.7184 0.5000; neighbours 6 Cd at 2.63–2.81 Å
As ×16 at 0.7699 0.0199 0.6250; neighbours 6 Cd at 2.67–2.80 Å
Volume 126.1 Å³ per formula unit, formation energy −7 kcal/mol